Relaxed crystal structures (computed, ±5 kJ/mol per atom)

MnFe2P3O12
Space group C2/c (No. 15), 72 atoms in the conventional cell
Cell: a = 13.941 Å, b = 8.532 Å, c = 8.568 Å, β = 124.67 °
Mn ×4 at 0.2500 0.7500 0.5000; neighbours 6 O at 1.94–2.26 Å
Fe ×8 at 0.6101 0.2511 0.6593; neighbours 6 O at 1.88–2.21 Å
P ×8 at 0.8474 0.0924 0.9648; neighbours 4 O at 1.51–1.57 Å
P ×4 at 0.5000 0.0466 0.2500; neighbours 4 O at 1.51–1.56 Å
O ×8 at 0.5289 0.3679 0.9643; neighbours 1 P at 1.51 Å, 1 Fe at 1.88 Å
O ×8 at 0.3200 0.3603 0.6049; neighbours 1 P at 1.51 Å, 1 Fe at 1.91 Å
O ×8 at 0.7695 0.1648 0.7661; neighbours 1 P at 1.53 Å, 1 Fe at 2.00 Å, 1 Mn at 2.26 Å
O ×8 at 0.4433 0.0518 0.8220; neighbours 1 P at 1.51 Å, 1 Fe at 1.90 Å
O ×8 at 0.8230 0.9108 0.9400; neighbours 1 P at 1.57 Å, 1 Mn at 1.94 Å, 1 Fe at 2.09 Å
O ×8 at 0.5970 0.1549 0.4086; neighbours 1 P at 1.56 Å, 1 Mn at 1.98 Å, 1 Fe at 2.21 Å
Volume 209.5 Å³ per formula unit, formation energy -3846 kJ/mol

CuH10C2N8O8
Space group P2_1/c (No. 14), 58 atoms in the conventional cell
Cell: a = 6.697 Å, b = 7.756 Å, c = 10.065 Å, β = 103.97 °
Cu ×2 at 0.5000 0.0000 0.0000; neighbours 2 O at 1.93 Å, 2 N at 2.01 Å
H ×4 at 0.1757 0.6655 0.7216; neighbours 1 N at 1.01 Å
H ×4 at 0.0348 0.2290 0.4834; neighbours 1 N at 1.02 Å
H ×4 at 0.9352 0.0342 0.6746; neighbours 1 N at 1.01 Å
H ×4 at 0.3837 0.2168 0.5942; neighbours 1 N at 1.03 Å
H ×4 at 0.6979 0.8856 0.8330; neighbours 1 N at 1.02 Å
C ×4 at 0.1147 0.4232 0.3643; neighbours 1 O at 1.26 Å, 2 N at 1.33–1.35 Å
N ×4 at 0.6342 0.1056 0.3920; neighbours 3 O at 1.24–1.26 Å
N ×4 at 0.8689 0.8296 0.0204; neighbours 1 H at 1.02 Å, 1 C at 1.35 Å, 1 N at 1.41 Å
N ×4 at 0.3220 0.3383 0.5764; neighbours 2 H at 1.02 Å, 1 N at 1.41 Å, 1 Cu at 2.01 Å
N ×4 at 0.9433 0.4082 0.2655; neighbours 2 H at 1.01 Å, 1 C at 1.33 Å
O ×4 at 0.3954 0.7620 0.1391; neighbours 1 N at 1.26 Å
O ×4 at 0.5105 0.9982 0.6399; neighbours 1 N at 1.24 Å
O ×4 at 0.7433 0.0248 0.1471; neighbours 1 C at 1.26 Å, 1 Cu at 1.93 Å
O ×4 at 0.8103 0.4449 0.9530; neighbours 1 N at 1.25 Å
Volume 253.6 Å³ per formula unit, formation energy -1085 kJ/mol

Pb4Sb4S11
Space group Pc (No. 7), 38 atoms in the conventional cell
Cell: a = 4.171 Å, b = 14.948 Å, c = 14.857 Å, β = 94.13 °
Sb ×2 at 0.6486 0.8644 0.5203; neighbours 3 S at 2.44–2.65 Å
Sb ×2 at 0.4429 0.7447 0.7202; neighbours 3 S at 2.44–2.53 Å
Sb ×2 at 0.5922 0.7435 0.2695; neighbours 3 S at 2.45–2.61 Å
Sb ×2 at 0.3774 0.6288 0.4809; neighbours 3 S at 2.44–2.65 Å
Pb ×2 at 0.9829 0.4987 0.1970; neighbours 7 S at 2.90–3.09 Å
Pb ×2 at 0.0221 0.0121 0.8156; neighbours 7 S at 2.82–3.19 Å
Pb ×2 at 0.9882 0.8820 0.0689; neighbours 8 S at 2.84–3.44 Å
Pb ×2 at 0.9219 0.3856 0.4532; neighbours 9 S at 2.85–3.50 Å
S ×2 at 0.9611 0.2986 0.6555; neighbours 1 Sb at 2.45 Å, 3 Pb at 3.00–3.27 Å
S ×2 at 0.0158 0.3193 0.1107; neighbours 2 Sb at 2.51–2.65 Å, 1 Pb at 2.98 Å
S ×2 at 0.4992 0.4007 0.2943; neighbours 1 Sb at 2.44 Å, 4 Pb at 2.85–3.50 Å
S ×2 at 0.0082 0.1870 0.8897; neighbours 2 Sb at 2.61–2.65 Å, 1 Pb at 2.84 Å
S ×2 at 0.5038 0.8937 0.2042; neighbours 1 Sb at 2.46 Å, 4 Pb at 2.84–3.04 Å
S ×2 at 0.4606 0.4829 0.5566; neighbours 1 Sb at 2.47 Å, 4 Pb at 2.92–3.00 Å
S ×2 at 0.9324 0.4291 0.8827; neighbours 1 Sb at 2.44 Å, 2 Pb at 2.96–2.98 Å
S ×2 at 0.0809 0.0779 0.1242; neighbours 1 Sb at 2.44 Å, 2 Pb at 3.06–3.17 Å
S ×2 at 0.5403 0.9911 0.9471; neighbours 1 Sb at 2.45 Å, 4 Pb at 2.82–3.44 Å
S ×2 at 0.1219 0.1977 0.3464; neighbours 1 S at 2.10 Å, 1 Sb at 2.53 Å, 2 Pb at 3.19–3.36 Å
S ×2 at 0.3995 0.2372 0.4630; neighbours 1 S at 2.10 Å, 4 Pb at 2.98–3.33 Å
Volume 461.9 Å³ per formula unit, formation energy -674 kJ/mol

CoCe4S7
Space group P1 (No. 1), 24 atoms in the conventional cell
Cell: a = 7.050 Å, b = 9.609 Å, c = 9.627 Å, α = 61.51 °, β = 89.82 °, γ = 89.82 °
Ce ×1 at 0.2727 0.8406 0.3762; neighbours 7 S at 2.78–3.19 Å
Ce ×1 at 0.2716 0.3749 0.8407; neighbours 7 S at 2.78–3.20 Å
Ce ×1 at 0.2391 0.8127 0.8176; neighbours 8 S at 2.70–3.67 Å
Ce ×1 at 0.7778 0.1615 0.6191; neighbours 7 S at 2.75–3.16 Å
Ce ×1 at 0.7769 0.6202 0.1616; neighbours 7 S at 2.75–3.17 Å
Ce ×1 at 0.7378 0.1904 0.1851; neighbours 8 S at 2.67–3.69 Å
Ce ×1 at 0.8016 0.6314 0.6314; neighbours 7 S at 2.69–3.34 Å
Ce ×1 at 0.3019 0.3712 0.3712; neighbours 7 S at 2.68–3.43 Å
Co ×1 at 0.6489 0.9975 0.9965; neighbours 3 S at 2.18–2.22 Å, 1 Co at 2.59 Å
Co ×1 at 0.0162 0.0005 0.0014; neighbours 3 S at 2.26–2.32 Å, 1 Co at 2.59 Å
S ×1 at 0.6693 0.8654 0.2575; neighbours 1 Co at 2.21 Å, 4 Ce at 2.90–3.34 Å
S ×1 at 0.6685 0.2591 0.8626; neighbours 1 Co at 2.22 Å, 4 Ce at 2.89–3.32 Å
S ×1 at 0.6520 0.8651 0.8648; neighbours 1 Co at 2.18 Å, 3 Ce at 2.84–3.03 Å
S ×1 at 0.1538 0.1294 0.7521; neighbours 1 Co at 2.32 Å, 4 Ce at 2.86–3.43 Å
S ×1 at 0.1535 0.7506 0.1320; neighbours 1 Co at 2.32 Å, 4 Ce at 2.85–3.42 Å
S ×1 at 0.1294 0.1283 0.1288; neighbours 1 Co at 2.26 Å, 3 Ce at 2.84–2.93 Å
S ×1 at 0.9932 0.9140 0.5467; neighbours 5 Ce at 2.79–3.69 Å
S ×1 at 0.1035 0.5283 0.5296; neighbours 4 Ce at 2.71–2.95 Å
S ×1 at 0.9900 0.5437 0.9156; neighbours 5 Ce at 2.79–3.61 Å
S ×1 at 0.4893 0.0865 0.4541; neighbours 5 Ce at 2.79–3.67 Å
S ×1 at 0.6034 0.4728 0.4714; neighbours 4 Ce at 2.71–2.99 Å
S ×1 at 0.4861 0.4574 0.0849; neighbours 5 Ce at 2.79–3.59 Å
S ×1 at 0.4332 0.6740 0.6748; neighbours 4 Ce at 2.69–2.78 Å
S ×1 at 0.9382 0.3248 0.3242; neighbours 4 Ce at 2.67–2.75 Å
Volume 286.6 Å³ per formula unit, formation energy -2309 kJ/mol

Tb7RuI12
Space group R-3 (No. 148), 60 atoms in the conventional cell
Cell: a = 15.375 Å, c = 10.539 Å
Tb ×18 at 0.8396 0.9550 0.8546; neighbours 5 I at 3.09–3.26 Å
Tb ×3 at 0.0000 0.0000 0.5000; neighbours 6 I at 3.05 Å
Ru ×3 at 0.6667 0.3333 0.3333
I ×18 at 0.1853 0.0522 0.6602; neighbours 3 Tb at 3.05–3.15 Å
I ×18 at 0.7462 0.6493 0.3292; neighbours 3 Tb at 3.09–3.26 Å
Volume 719.2 Å³ per formula unit, formation energy -2681 kJ/mol

Mn3O2F2
Space group P2_1/c (No. 14), 14 atoms in the conventional cell
Cell: a = 6.101 Å, b = 5.803 Å, c = 5.733 Å, β = 117.58 °
Mn ×2 at 0.5000 0.0000 0.0000; neighbours 2 O at 2.02 Å, 4 F at 2.26–2.27 Å
Mn ×4 at 0.8396 0.4364 0.1170; neighbours 3 O at 2.01–2.10 Å, 2 F at 2.12–2.53 Å
O ×4 at 0.1607 0.6180 0.2444; neighbours 4 Mn at 2.01–2.10 Å
F ×4 at 0.3936 0.3480 0.7957; neighbours 4 Mn at 2.12–2.53 Å
Volume 89.9 Å³ per formula unit, formation energy -1605 kJ/mol